Relaxed crystal structures (calculated, ±0.07 eV per atom)

### PuF4
Space group C2/c (No. 15), 60 atoms in the conventional cell
Cell: a = 12.555 Å, b = 10.676 Å, c = 8.227 Å, β = 126.56 °
Pu ×8; neighbours 8 F at 2.21–2.27 Å
Pu ×4; neighbours 8 F at 2.22–2.30 Å
F ×8; neighbours 2 Pu at 2.21–2.24 Å
F ×8; neighbours 2 Pu at 2.23–2.27 Å
F ×4; neighbours 2 Pu at 2.27 Å
F ×4; neighbours 2 Pu at 2.22 Å
F ×8; neighbours 2 Pu at 2.22–2.24 Å
F ×8; neighbours 2 Pu at 2.24–2.30 Å
F ×8; neighbours 2 Pu at 2.24 Å
Volume 73.8 Å³ per formula unit, formation energy -18.99 eV per formula unit

### LiTi2N3
Space group Cmcm (No. 63), 24 atoms in the conventional cell
Cell: a = 10.309 Å, b = 6.223 Å, c = 4.130 Å
Li ×4; neighbours 5 N at 2.09–2.26 Å
Ti ×8; neighbours 5 N at 1.86–2.08 Å
N ×8; neighbours 4 Ti at 1.97–2.08 Å, 1 Li at 2.26 Å
N ×4; neighbours 2 Ti at 1.86 Å, 3 Li at 2.09–2.14 Å
Volume 66.2 Å³ per formula unit, formation energy -8.18 eV per formula unit

### TiOF
Space group P2_1/c (No. 14), 12 atoms in the conventional cell
Cell: a = 5.050 Å, b = 4.916 Å, c = 5.187 Å, β = 101.78 °
Ti ×4; neighbours 4 O at 2.00–2.09 Å, 3 F at 2.12 Å
O ×4; neighbours 4 Ti at 2.00–2.09 Å
F ×4; neighbours 3 Ti at 2.12 Å
Volume 31.5 Å³ per formula unit, formation energy -9.93 eV per formula unit

### NiU2H24P2O24
Space group P-1 (No. 2), 53 atoms in the conventional cell
Cell: a = 6.946 Å, b = 6.950 Å, c = 11.035 Å, α = 81.51 °, β = 82.50 °, γ = 88.64 °
U ×2; neighbours 6 O at 1.78–2.30 Å
Ni ×1; neighbours 6 O at 2.04–2.08 Å
P ×2; neighbours 4 O at 1.53 Å
H ×2; neighbours 1 O at 0.98 Å
H ×2; neighbours 1 O at 0.98 Å
H ×2; neighbours 1 O at 0.98 Å
H ×2; neighbours 1 O at 0.97 Å
H ×2; neighbours 1 O at 0.97 Å
H ×2; neighbours 1 O at 0.98 Å
H ×2; neighbours 1 O at 0.98 Å
H ×2; neighbours 1 O at 0.97 Å
H ×2; neighbours 1 O at 0.98 Å
H ×2; neighbours 1 O at 0.97 Å
H ×2; neighbours 1 O at 0.98 Å
H ×2; neighbours 1 O at 0.97 Å
O ×2; neighbours 1 P at 1.54 Å, 1 U at 2.29 Å
O ×2; neighbours 1 P at 1.53 Å, 1 U at 2.28 Å
O ×2; neighbours 1 U at 1.79 Å
O ×2; neighbours 1 P at 1.54 Å, 1 U at 2.30 Å
O ×2; neighbours 1 P at 1.54 Å, 1 U at 2.29 Å
O ×2; neighbours 1 U at 1.78 Å
O ×2; neighbours 2 H at 0.97 Å, 1 Ni at 2.04 Å
O ×2; neighbours 2 H at 0.98 Å, 1 Ni at 2.08 Å
O ×2; neighbours 2 H at 0.97 Å, 1 Ni at 2.04 Å
O ×2; neighbours 2 H at 0.97 Å
O ×2; neighbours 2 H at 0.97 Å
O ×2; neighbours 2 H at 0.97 Å
Volume 522.3 Å³ per formula unit, formation energy -88.30 eV per formula unit